Crystal structure (calculated, machine-learned potential, ±1.2 kcal/mol per atom)

H14B10S
Space group P2_12_12_1 (No. 19), 100 atoms in the conventional cell
Cell: a = 6.995 Å, b = 10.602 Å, c = 12.506 Å
B ×4 at 0.2500 0.6117 0.1382; neighbours 1 H at 1.19 Å, 5 B at 1.74–1.78 Å
B ×4 at 0.0000 0.5904 0.1533; neighbours 5 B at 1.73–1.79 Å, 1 S at 1.87 Å
B ×4 at 0.1237 0.5112 0.0489; neighbours 1 H at 1.19 Å, 5 B at 1.74–1.78 Å
B ×4 at 0.3686 0.4832 0.0757; neighbours 1 H at 1.18 Å, 5 B at 1.73–1.79 Å
B ×4 at 0.1585 0.5865 0.2660; neighbours 2 H at 1.18–1.31 Å, 4 B at 1.74–1.96 Å
B ×4 at 0.9550 0.4872 0.2572; neighbours 3 H at 1.18–1.33 Å, 3 B at 1.73–1.78 Å
B ×4 at 0.9560 0.4280 0.1243; neighbours 2 H at 1.18–1.31 Å, 4 B at 1.74–1.96 Å
B ×4 at 0.1990 0.3570 0.0740; neighbours 2 H at 1.18–1.31 Å, 4 B at 1.75–1.96 Å
B ×4 at 0.3927 0.3601 0.1651; neighbours 3 H at 1.18–1.34 Å, 3 B at 1.73–1.77 Å
B ×4 at 0.4004 0.5165 0.2147; neighbours 2 H at 1.18–1.31 Å, 4 B at 1.74–1.96 Å
H ×4 at 0.3063 0.7158 0.1235; neighbours 1 B at 1.19 Å
H ×4 at 0.9453 0.7799 0.0514; neighbours 1 S at 1.34 Å
H ×4 at 0.0746 0.5330 0.9600; neighbours 1 B at 1.19 Å
H ×4 at 0.4860 0.5014 0.0093; neighbours 1 B at 1.18 Å
H ×4 at 0.1664 0.6625 0.3350; neighbours 1 B at 1.18 Å
H ×4 at 0.8277 0.4831 0.3190; neighbours 1 B at 1.18 Å
H ×4 at 0.8134 0.3875 0.0874; neighbours 1 B at 1.18 Å
H ×4 at 0.1882 0.2750 0.0103; neighbours 1 B at 1.18 Å
H ×4 at 0.5128 0.2827 0.1738; neighbours 1 B at 1.18 Å
H ×4 at 0.5406 0.5555 0.2555; neighbours 1 B at 1.18 Å
H ×4 at 0.1172 0.4797 0.3131; neighbours 2 B at 1.31–1.33 Å
H ×4 at 0.9781 0.3718 0.2170; neighbours 2 B at 1.31–1.33 Å
H ×4 at 0.2233 0.3016 0.1666; neighbours 2 B at 1.31–1.34 Å
H ×4 at 0.3628 0.4094 0.2620; neighbours 2 B at 1.31–1.34 Å
S ×4 at 0.8282 0.7190 0.1188; neighbours 1 H at 1.34 Å, 1 B at 1.87 Å
Volume 231.9 Å³ per formula unit, formation energy -49 kcal/mol